# Relaxed crystal structure (calculated, ±0.7 kcal/mol per atom)

### LiCr2P3O12
Space group P2_1/c (No. 14), 72 atoms in the conventional cell
Cell: a = 8.149 Å, b = 8.441 Å, c = 14.046 Å, β = 124.83 °
Li ×4 at 0.4971 0.2149 0.1775; neighbours 5 O at 1.92–2.38 Å
Cr ×4 at 0.8728 0.4698 0.6196; neighbours 6 O at 1.84–1.94 Å
Cr ×4 at 0.3577 0.5357 0.1139; neighbours 6 O at 1.79–1.96 Å
P ×4 at 0.5329 0.6129 0.6420; neighbours 4 O at 1.52–1.54 Å
P ×4 at 0.9608 0.7471 0.4931; neighbours 4 O at 1.50–1.55 Å
P ×4 at 0.7533 0.3828 0.1478; neighbours 4 O at 1.52–1.54 Å
O ×4 at 0.0029 0.3737 0.4181; neighbours 1 P at 1.50 Å, 1 Cr at 1.91 Å
O ×4 at 0.6894 0.8805 0.1151; neighbours 1 P at 1.52 Å, 1 Cr at 1.93 Å
O ×4 at 0.6005 0.0749 0.6745; neighbours 1 P at 1.53 Å, 1 Cr at 1.89 Å, 1 Li at 1.98 Å
O ×4 at 0.9445 0.0182 0.7260; neighbours 1 P at 1.54 Å, 1 Cr at 1.84 Å
O ×4 at 0.4924 0.2271 0.3166; neighbours 1 P at 1.53 Å, 1 Cr at 1.92 Å, 1 Li at 1.98 Å
O ×4 at 0.6698 0.4458 0.4600; neighbours 1 P at 1.52 Å, 1 Cr at 1.89 Å
O ×4 at 0.8820 0.1206 0.4399; neighbours 1 P at 1.55 Å, 1 Cr at 1.79 Å
O ×4 at 0.7540 0.6780 0.9327; neighbours 1 P at 1.52 Å, 1 Li at 1.95 Å, 1 Cr at 1.96 Å
O ×4 at 0.2227 0.7960 0.8337; neighbours 1 P at 1.52 Å, 1 Cr at 1.94 Å, 1 Li at 2.38 Å
O ×4 at 0.3327 0.5747 0.9775; neighbours 1 P at 1.52 Å, 1 Cr at 1.84 Å
O ×4 at 0.4019 0.9924 0.7603; neighbours 1 P at 1.54 Å, 1 Cr at 1.89 Å, 1 Li at 1.92 Å
O ×4 at 0.9810 0.8163 0.8973; neighbours 1 P at 1.54 Å, 1 Cr at 1.86 Å
Volume 198.3 Å³ per formula unit, formation energy -959 kcal/mol

* * *

# Relaxed crystal structures (±5 kJ/mol per atom)

LiCrP2O7
Space group C2/c (No. 15), 44 atoms in the conventional cell
Cell: a = 6.368 Å, b = 8.130 Å, c = 8.869 Å, β = 102.49 °
Li ×4 at 0.5000 0.1976 0.7500
Cr ×4 at 0.5000 0.1756 0.2500
P ×8 at 0.2221 0.9942 0.4529
O ×8 at 0.2460 0.1473 0.3593
O ×8 at 0.2156 0.8370 0.3606
O ×8 at 0.3806 0.9972 0.6082
O ×4 at 0.5000 0.5000 0.5000
Volume 112.1 Å³ per formula unit, formation energy -2667 kJ/mol

Li7Co3Mn2O12
Space group Pm (No. 6), 24 atoms in the conventional cell
Cell: a = 5.732 Å, b = 2.804 Å, c = 12.343 Å, β = 102.28 °
Li ×1 at 0.5191 0.0000 0.0209
Li ×1 at 0.3395 0.5000 0.1736
Li ×1 at 0.6715 0.5000 0.8370
Li ×1 at 0.8329 0.0000 0.6640
Li ×1 at 0.9893 0.5000 0.4899
Li ×1 at 0.1432 0.0000 0.3196
Li ×1 at 0.8330 0.5000 0.1715
Mn ×1 at 0.0022 0.0000 0.0065
Mn ×1 at 0.3330 0.0000 0.6652
Co ×1 at 0.6659 0.0000 0.3300
Co ×1 at 0.5001 0.5000 0.4987
Co ×1 at 0.1663 0.5000 0.8321
O ×1 at 0.2283 0.5000 0.9891
O ×1 at 0.0822 0.0000 0.1514
O ×1 at 0.3924 0.0000 0.8236
O ×1 at 0.5634 0.5000 0.6623
O ×1 at 0.7216 0.0000 0.4947
O ×1 at 0.8918 0.5000 0.3339
O ×1 at 0.7762 0.5000 0.9974
O ×1 at 0.5872 0.0000 0.1793
O ×1 at 0.9445 0.0000 0.8368
O ×1 at 0.1031 0.5000 0.6707
O ×1 at 0.2731 0.0000 0.5085
O ×1 at 0.4404 0.5000 0.3435
Volume 193.9 Å³ per formula unit, formation energy -4418 kJ/mol

LaPt2B2C
Space group I4/mmm (No. 139), 12 atoms in the conventional cell
Cell: a = 3.849 Å, c = 10.748 Å
La ×2 at 0.0000 0.0000 0.0000
B ×4 at 0.0000 0.0000 0.3624
Pt ×4 at 0.0000 0.5000 0.2500
C ×2 at 0.5000 0.5000 0.0000
Volume 79.6 Å³ per formula unit, formation energy -374 kJ/mol

MgY2Al
Space group Fm-3m (No. 225), 16 atoms in the conventional cell
Cell: a = 7.326 Å
Y ×8 at 0.2500 0.2500 0.7500
Mg ×4 at 0.5000 0.0000 0.5000
Al ×4 at 0.5000 0.5000 0.5000
Volume 98.3 Å³ per formula unit, formation energy -131 kJ/mol

BaMn2Sb2
Space group I4/mmm (No. 139), 10 atoms in the conventional cell
Cell: a = 4.400 Å, c = 14.300 Å
Ba ×2 at 0.5000 0.5000 0.5000
Mn ×4 at 0.5000 0.0000 0.7500
Sb ×4 at 0.0000 0.0000 0.6334
Volume 138.4 Å³ per formula unit, formation energy -334 kJ/mol

Li7Co3Mn2O12
Space group P1 (No. 1), 24 atoms in the conventional cell
Cell: a = 5.603 Å, b = 5.712 Å, c = 6.340 Å, α = 76.01 °, β = 77.14 °, γ = 89.99 °
Li ×1 at 0.1697 0.1674 0.3427
Li ×1 at 0.3462 0.8331 0.6668
Li ×1 at 0.4985 0.4973 0.9865
Li ×1 at 0.6533 0.1699 0.3521
Li ×1 at 0.8256 0.8335 0.6671
Li ×1 at 0.0073 0.4992 0.9852
Li ×1 at 0.3411 0.3332 0.6678
Mn ×1 at 0.0035 0.0066 0.9912
Mn ×1 at 0.1684 0.6596 0.3425
Co ×1 at 0.4987 0.0016 0.9978
Co ×1 at 0.6647 0.6649 0.3357
Co ×1 at 0.8316 0.3334 0.6666
O ×1 at 0.9202 0.8999 0.3177
O ×1 at 0.0794 0.5801 0.6467
O ×1 at 0.2425 0.2243 0.0060
O ×1 at 0.4176 0.8966 0.3236
O ×1 at 0.5995 0.5750 0.6502
O ×1 at 0.7528 0.2325 0.9879
O ×1 at 0.4134 0.4428 0.3264
O ×1 at 0.5911 0.0915 0.6845
O ×1 at 0.7475 0.7686 0.0141
O ×1 at 0.9143 0.4343 0.3456
O ×1 at 0.0696 0.0869 0.6851
O ×1 at 0.2436 0.7680 0.0104
Volume 191.6 Å³ per formula unit, formation energy -4527 kJ/mol

* * *

# LiCr2P3O13 polymorphs (±3 kcal/mol)

A) P-1, 227.0 Å³ per formula unit, relative energy 7.5 kcal/mol
   Li: 4 O at 2.03–2.12 Å
   Cr: 6 O at 1.56–2.11 Å
   P: 4 O at 1.49–1.61 Å
   O: 0 to 2 P at 1.49–1.61 Å, 0 to 1 Cr at 1.56–2.11 Å, 0 to 1 Li at 2.03–2.12 Å
B) P2_1/c, 219.2 Å³ per formula unit, relative energy 0.0 kcal/mol
   Li: 4 O at 1.95–2.34 Å
   Cr: 6 O at 1.55–2.40 Å
   P: 4 O at 1.50–1.62 Å
   O: 0 to 2 P at 1.50–1.62 Å, 0 to 1 Cr at 1.55–2.40 Å, 0 to 1 Li at 1.95–2.34 Å
C) C2/c, 225.3 Å³ per formula unit, relative energy 2.3 kcal/mol
   Li: 4 O at 2.22–2.34 Å
   Cr: 6 O at 1.55–2.25 Å
   P: 4 O at 1.50–1.60 Å
   O: 0 to 2 P at 1.50–1.60 Å, 0 to 1 Li at 2.22–2.34 Å, 0 to 1 Cr at 1.55–2.25 Å

* * *

# Relaxed crystal structures (±0.7 kcal/mol per atom)

### CrP2O7
Space group P-1 (No. 2), 20 atoms in the conventional cell
Cell: a = 6.312 Å, b = 6.354 Å, c = 6.774 Å, α = 68.33 °, β = 67.92 °, γ = 79.04 °
Cr ×2 at 0.1745 0.3030 0.5251
P ×2 at 0.7200 0.2435 0.4298
P ×2 at 0.7805 0.3512 0.9499
O ×2 at 0.3680 0.8453 0.9901
O ×2 at 0.2278 0.6107 0.8310
O ×2 at 0.1411 0.6344 0.5014
O ×2 at 0.7124 0.5804 0.8074
O ×2 at 0.0154 0.2458 0.8482
O ×2 at 0.1854 0.9929 0.5502
O ×2 at 0.5299 0.7279 0.4477
Volume 116.8 Å³ per formula unit, formation energy -500 kcal/mol

---

### Cr2PO5
Space group C2/c (No. 15), 32 atoms in the conventional cell
Cell: a = 7.392 Å, b = 7.922 Å, c = 7.004 Å, β = 120.73 °
Cr ×4 at 0.5000 0.0000 0.5000
Cr ×4 at 0.7500 0.7500 0.0000
P ×4 at 0.5000 0.6028 0.2500
O ×4 at 0.5000 0.8631 0.7500
O ×8 at 0.1896 0.9851 0.3846
O ×8 at 0.4479 0.7162 0.3903
Volume 88.1 Å³ per formula unit, formation energy -434 kcal/mol

---

### Cr9P8O32
Space group P1 (No. 1), 49 atoms in the conventional cell
Cell: a = 8.456 Å, b = 8.678 Å, c = 9.051 Å, α = 103.71 °, β = 109.86 °, γ = 99.35 °
Cr ×1 at 0.6944 0.2007 0.9452
Cr ×1 at 0.1224 0.2875 0.5638
Cr ×1 at 0.4994 0.9900 0.5074
Cr ×1 at 0.3047 0.6561 0.5393
Cr ×1 at 0.7074 0.3248 0.4748
Cr ×1 at 0.8762 0.7101 0.4304
Cr ×1 at 0.0022 0.0056 0.0038
Cr ×1 at 0.3016 0.8016 0.0572
Cr ×1 at 0.5007 0.5046 0.9984
P ×1 at 0.9666 0.3758 0.2970
P ×1 at 0.3916 0.1724 0.1028
P ×1 at 0.4729 0.6622 0.2735
P ×1 at 0.1271 0.9329 0.3378
P ×1 at 0.8728 0.0662 0.6608
P ×1 at 0.5269 0.3359 0.7254
P ×1 at 0.6158 0.8385 0.9023
P ×1 at 0.0277 0.6201 0.6987
O ×1 at 0.2609 0.8610 0.4417
O ×1 at 0.4966 0.7245 0.9622
O ×1 at 0.0524 0.1478 0.6785
O ×1 at 0.0820 0.4644 0.7084
O ×1 at 0.6716 0.4281 0.9021
O ×1 at 0.3662 0.3848 0.7460
O ×1 at 0.7902 0.8029 0.9308
O ×1 at 0.8521 0.1005 0.8289
O ×1 at 0.0747 0.7302 0.8710
O ×1 at 0.9225 0.2658 0.1255
O ×1 at 0.6540 0.0174 0.0106
O ×1 at 0.5041 0.2804 0.0344
O ×1 at 0.9451 0.8511 0.3174
O ×1 at 0.9039 0.5261 0.2854
O ×1 at 0.3282 0.5739 0.0946
O ×1 at 0.6340 0.6203 0.2455
O ×1 at 0.2196 0.2097 0.0822
O ×1 at 0.1471 0.9028 0.1681
O ×1 at 0.4818 0.8454 0.2868
O ×1 at 0.5137 0.1537 0.7164
O ×1 at 0.5114 0.1992 0.2835
O ×1 at 0.8199 0.8817 0.5751
O ×1 at 0.4529 0.6126 0.4125
O ×1 at 0.8310 0.5693 0.5758
O ×1 at 0.8857 0.2767 0.3917
O ×1 at 0.7320 0.1379 0.5544
O ×1 at 0.1601 0.4204 0.4167
O ×1 at 0.5566 0.3783 0.5857
O ×1 at 0.1744 0.1187 0.4189
O ×1 at 0.5073 0.8220 0.7239
O ×1 at 0.1071 0.7161 0.6043
O ×1 at 0.3507 0.9912 0.0023
Volume 585.0 Å³ per formula unit, formation energy -2630 kcal/mol

---

### CrP2O7
Space group P2_1/c (No. 14), 40 atoms in the conventional cell
Cell: a = 7.041 Å, b = 7.910 Å, c = 9.137 Å, β = 110.21 °
Cr ×4 at 0.2766 0.4907 0.7472
P ×4 at 0.0764 0.2373 0.9430
P ×4 at 0.3245 0.7989 0.5511
O ×4 at 0.0081 0.5881 0.6631
O ×4 at 0.2128 0.3539 0.8972
O ×4 at 0.1070 0.8507 0.5511
O ×4 at 0.3314 0.6763 0.8888
O ×4 at 0.1883 0.3152 0.6121
O ×4 at 0.3591 0.6164 0.5994
O ×4 at 0.5388 0.4210 0.8284
Volume 119.4 Å³ per formula unit, formation energy -526 kcal/mol

---

### Cr2PO5
Space group P-1 (No. 2), 16 atoms in the conventional cell
Cell: a = 4.960 Å, b = 6.228 Å, c = 6.275 Å, α = 108.40 °, β = 106.03 °, γ = 98.93 °
Cr ×2 at 0.3794 0.2368 0.9494
Cr ×2 at 0.1641 0.6280 0.2515
P ×2 at 0.1656 0.1839 0.3884
O ×2 at 0.0906 0.7406 0.5568
O ×2 at 0.2263 0.5527 0.9494
O ×2 at 0.0598 0.9234 0.2125
O ×2 at 0.4093 0.2039 0.6147
O ×2 at 0.2914 0.3345 0.2664
Volume 85.2 Å³ per formula unit, formation energy -429 kcal/mol

---

### CrP2O7
Space group P2_1 (No. 4), 20 atoms in the conventional cell
Cell: a = 4.691 Å, b = 7.813 Å, c = 6.876 Å, β = 106.32 °
Cr ×2 at 0.7251 0.4936 0.7285
P ×2 at 0.1128 0.3102 0.4962
P ×2 at 0.7274 0.2315 0.1074
O ×2 at 0.7824 0.6291 0.5110
O ×2 at 0.6372 0.3339 0.9171
O ×2 at 0.4614 0.1793 0.1762
O ×2 at 0.9228 0.0752 0.0966
O ×2 at 0.9200 0.3587 0.2746
O ×2 at 0.0856 0.8163 0.3610
O ×2 at 0.6439 0.9427 0.4535
Volume 120.9 Å³ per formula unit, formation energy -526 kcal/mol